RPmTl2 in Fm-3m (No. 225): R = La, Nd, Sm and Tm (computed, ±0.05 eV per atom)

compound,a (Å),R–Tl distance (Å),formation energy (eV per formula unit)
LaPmTl2,7.748,3.35,-2.23
NdPmTl2,7.650,3.31,-2.29
SmPmTl2,7.628,3.30,-2.28
TmPmTl2,7.537,3.26,-2.08

Crystal structures of Pm3Tm (±3 kJ/mol)

A) P6_3/mmc, 128.2 Å³ per formula unit, relative energy 0.0 kJ/mol
   Pm: 4 Tm at 3.53–3.59 Å, 8 Pm at 3.55–3.62 Å
   Tm: 12 Pm at 3.53–3.59 Å

B) I4/mmm, 126.5 Å³ per formula unit, relative energy 3.6 kJ/mol
   Pm: 8 Pm at 3.55 Å, 4 Tm at 3.55 Å
   Pm: 8 Pm at 3.55 Å, 4 Tm at 3.55 Å
   Tm: 12 Pm at 3.55 Å